Crystal structures (calculated, from a machine-learned potential, ±0.05 eV/atom)

### InBr
Space group Cmcm (No. 63), 8 atoms in the conventional cell
Cell: a = 4.478 Å, b = 12.223 Å, c = 4.599 Å
In ×4 at 0.0000 0.8924 0.7500; neighbours 5 Br at 2.98–3.25 Å
Br ×4 at 0.0000 0.6485 0.7500; neighbours 5 In at 2.98–3.25 Å
Volume 62.9 Å³ per formula unit

---

### Y3U2O10
Space group C2/m (No. 12), 30 atoms in the conventional cell
Cell: a = 11.689 Å, b = 5.299 Å, c = 8.281 Å, β = 133.65 °
Y ×4 at 0.3976 0.5000 0.5964; neighbours 8 O at 2.32–2.35 Å
Y ×2 at 0.0000 0.5000 0.0000; neighbours 8 O at 2.33 Å
U ×4 at 0.6998 0.0000 0.7969; neighbours 8 O at 2.15–2.32 Å
O ×8 at 0.2037 0.7579 0.2918; neighbours 1 U at 2.15 Å, 3 Y at 2.33 Å
O ×8 at 0.3938 0.7502 0.1032; neighbours 2 U at 2.21–2.32 Å, 2 Y at 2.34 Å
O ×4 at 0.5000 0.2339 0.5000; neighbours 2 U at 2.26 Å, 2 Y at 2.32 Å
Volume 185.6 Å³ per formula unit, formation energy -3.822 eV/atom

---

### Cs3YO3
Space group C2/m (No. 12), 28 atoms in the conventional cell
Cell: a = 7.879 Å, b = 12.582 Å, c = 7.560 Å, β = 100.70 °
Cs ×4 at 0.1434 0.5000 0.8528; neighbours 5 O at 2.77–3.30 Å
Cs ×4 at 0.0000 0.7915 0.0000; neighbours 6 O at 2.88–3.75 Å
Cs ×4 at 0.0000 0.7357 0.5000; neighbours 6 O at 3.05–3.64 Å
Y ×4 at 0.3274 0.5000 0.3473; neighbours 4 O at 2.11–2.19 Å
O ×4 at 0.3945 0.5000 0.6412; neighbours 2 Y at 2.18 Å, 5 Cs at 2.77–3.75 Å
O ×8 at 0.1991 0.6372 0.2313; neighbours 1 Y at 2.11 Å, 6 Cs at 2.88–3.32 Å
Volume 184.1 Å³ per formula unit, formation energy -2.177 eV/atom

---

### PtI2
Space group P2_1/c (No. 14), 12 atoms in the conventional cell
Cell: a = 6.557 Å, b = 8.715 Å, c = 6.877 Å, β = 102.94 °
Pt ×4 at 0.7622 0.3725 0.0039; neighbours 5 I at 2.59–3.36 Å
I ×4 at 0.5377 0.1717 0.7673; neighbours 2 Pt at 2.61 Å
I ×4 at 0.0142 0.0784 0.2697; neighbours 3 Pt at 2.59–3.36 Å
Volume 95.7 Å³ per formula unit, formation energy -0.116 eV/atom

---

### CsTlS2O10
Space group C2/c (No. 15), 56 atoms in the conventional cell
Cell: a = 10.509 Å, b = 14.926 Å, c = 7.237 Å, β = 118.52 °
Cs ×4 at 0.5000 0.9034 0.7500; neighbours 12 O at 3.07–3.97 Å
Tl ×4 at 0.5000 0.2799 0.7500; neighbours 8 O at 2.14–2.76 Å
S ×8 at 0.2808 0.1382 0.6680; neighbours 4 O at 1.44–1.52 Å
O ×8 at 0.3469 0.1458 0.5302; neighbours 1 S at 1.47 Å, 1 Tl at 2.58 Å, 2 Cs at 3.22–3.97 Å
O ×8 at 0.6193 0.6517 0.5438; neighbours 1 S at 1.51 Å, 1 Tl at 2.14 Å
O ×8 at 0.3073 0.0553 0.7809; neighbours 1 S at 1.44 Å, 2 Cs at 3.07–3.12 Å
O ×8 at 0.3421 0.2158 0.8224; neighbours 1 S at 1.52 Å, 1 Tl at 2.18 Å, 1 Cs at 3.25 Å
O ×8 at 0.8336 0.8916 0.8517; neighbours 1 Tl at 2.76 Å, 1 Cs at 3.22 Å
Volume 249.4 Å³ per formula unit, formation energy -0.954 eV/atom

---

### MgYb2
Space group I4/mmm (No. 139), 6 atoms in the conventional cell
Cell: a = 3.874 Å, c = 13.383 Å
Yb ×4 at 0.0000 0.0000 0.3498; neighbours 4 Mg at 3.40 Å, 9 Yb at 3.83–4.02 Å
Mg ×2 at 0.5000 0.5000 0.5000; neighbours 8 Yb at 3.40 Å
Volume 100.4 Å³ per formula unit, formation energy -0.027 eV/atom

---

### LiMnO2
Space group I4_1/amd (No. 141), 16 atoms in the conventional cell, origin choice 2
Cell: a = 4.144 Å, c = 8.146 Å
Li ×4 at 0.0000 0.7500 0.6250; neighbours 6 O at 2.08–2.17 Å
Mn ×4 at 0.0000 0.2500 0.8750; neighbours 6 O at 1.90–2.08 Å
O ×8 at 0.0000 0.2500 0.6418; neighbours 3 Mn at 1.90–2.08 Å, 3 Li at 2.08–2.17 Å
Volume 35.0 Å³ per formula unit, formation energy -2.179 eV/atom

---

### Rb3NaRu2O8
Space group P-3m1 (No. 164), 14 atoms in the conventional cell
Cell: a = 6.009 Å, c = 7.866 Å
Rb ×2 at 0.6667 0.3333 0.3495; neighbours 10 O at 2.70–3.17 Å
Rb ×1 at 0.0000 0.0000 0.0000; neighbours 12 O at 3.02–3.47 Å
Na ×1 at 0.0000 0.0000 0.5000; neighbours 6 O at 2.39 Å
Ru ×2 at 0.6667 0.3333 0.7841; neighbours 4 O at 1.74–1.78 Å
O ×6 at 0.1760 0.3520 0.3054; neighbours 1 Ru at 1.78 Å, 1 Na at 2.39 Å, 4 Rb at 3.02–3.17 Å
O ×2 at 0.6667 0.3333 0.0059; neighbours 1 Ru at 1.74 Å, 4 Rb at 2.70–3.47 Å
Volume 246.0 Å³ per formula unit, formation energy -1.366 eV/atom


Crystal structures (±0.05 eV per atom)

### Re3Ir
Space group I4/mmm (No. 139), 8 atoms in the conventional cell
Cell: a = 3.866 Å, c = 7.722 Å
Re ×4 at 0.5000 0.0000 0.7500
Re ×2 at 0.0000 0.0000 0.5000
Ir ×2 at 0.5000 0.5000 0.5000
Volume 57.7 Å³ per formula unit, formation energy -0.29 eV per formula unit

### LiFe5TiO8
Space group Cm (No. 8), 30 atoms in the conventional cell
Cell: a = 10.303 Å, b = 5.872 Å, c = 6.223 Å, β = 124.24 °
Li ×2 at 0.5463 0.0000 0.4639
Ti ×2 at 0.4964 0.5000 0.0308
Fe ×2 at 0.3170 0.0000 0.0404
Fe ×2 at 0.1350 0.5000 0.9317
Fe ×4 at 0.7598 0.2543 0.5070
Fe ×2 at 0.4981 0.5000 0.4974
O ×2 at 0.7275 0.5000 0.6822
O ×4 at 0.4927 0.7450 0.2301
O ×2 at 0.7273 0.5000 0.2370
O ×2 at 0.7640 0.0000 0.2984
O ×4 at 0.0077 0.7640 0.7838
O ×2 at 0.7574 0.0000 0.7761
Volume 155.6 Å³ per formula unit, formation energy -27.84 eV per formula unit

### TbScS3
Space group Pnma (No. 62), 20 atoms in the conventional cell
Cell: a = 7.004 Å, b = 9.430 Å, c = 6.343 Å
Tb ×4 at 0.3990 0.7500 0.5399
Sc ×4 at 0.5000 0.0000 0.0000
S ×8 at 0.1840 0.5687 0.8258
S ×4 at 0.4530 0.2500 0.8577
Volume 104.7 Å³ per formula unit, formation energy -11.55 eV per formula unit

### Zr2N2O
Space group P1 (No. 1), 40 atoms in the conventional cell
Cell: a = 8.706 Å, b = 8.767 Å, c = 8.868 Å, α = 106.33 °, β = 106.45 °, γ = 115.00 °
Zr ×1 at 0.5399 0.0885 0.0409
Zr ×1 at 0.7693 0.7627 0.0060
Zr ×1 at 0.4856 0.7313 0.2419
Zr ×1 at 0.0006 0.2593 0.2639
Zr ×1 at 0.7823 0.0522 0.8038
Zr ×1 at 0.2221 0.4338 0.6954
Zr ×1 at 0.7740 0.2773 0.5003
Zr ×1 at 0.5246 0.5744 0.5340
Zr ×1 at 0.0434 0.4983 0.9593
Zr ×1 at 0.0411 0.9873 0.4645
Zr ×1 at 0.2785 0.7804 0.4972
Zr ×1 at 0.2333 0.9370 0.2024
Zr ×1 at 0.7380 0.5262 0.3009
Zr ×1 at 0.5125 0.2454 0.7478
Zr ×1 at 0.9941 0.7707 0.7459
Zr ×1 at 0.2750 0.2709 0.9994
N ×1 at 0.0282 0.2766 0.0305
N ×1 at 0.5635 0.3335 0.0138
N ×1 at 0.9669 0.1978 0.4789
N ×1 at 0.2243 0.7003 0.2332
N ×1 at 0.2495 0.5164 0.4934
N ×1 at 0.2617 0.0112 0.9970
N ×1 at 0.7221 0.4960 0.5306
N ×1 at 0.4629 0.4905 0.2707
N ×1 at 0.0176 0.0407 0.7234
N ×1 at 0.7583 0.2584 0.7372
N ×1 at 0.7996 0.3188 0.2713
N ×1 at 0.0282 0.7497 0.5026
N ×1 at 0.2057 0.1839 0.7324
N ×1 at 0.3139 0.5457 0.9757
N ×1 at 0.3143 0.0461 0.4803
N ×1 at 0.9559 0.6961 0.9779
O ×1 at 0.5662 0.8295 0.5232
O ×1 at 0.7517 0.7629 0.2417
O ×1 at 0.0550 0.5456 0.7261
O ×1 at 0.0395 0.0219 0.2214
O ×1 at 0.4800 0.9887 0.7710
O ×1 at 0.7701 0.7968 0.7777
O ×1 at 0.7213 0.9852 0.0213
O ×1 at 0.5292 0.0118 0.2652
Volume 65.3 Å³ per formula unit, formation energy -10.68 eV per formula unit

### AgNiSe2
Space group R3m (No. 160), 12 atoms in the conventional cell
Cell: a = 3.567 Å, c = 20.875 Å
Ni ×3 at 0.3333 0.6667 0.6634
Ag ×3 at 0.6667 0.3333 0.4831
Se ×3 at 0.6667 0.3333 0.6038
Se ×3 at 0.3333 0.6667 0.3937
Volume 76.7 Å³ per formula unit, formation energy -0.84 eV per formula unit

### Np2Tc4O23
Space group P-1 (No. 2), 58 atoms in the conventional cell
Cell: a = 5.190 Å, b = 12.784 Å, c = 14.860 Å, α = 108.03 °, β = 97.79 °, γ = 94.97 °
Np ×2 at 0.2490 0.6593 0.6706
Np ×2 at 0.2467 0.2219 0.8231
Tc ×2 at 0.5197 0.6316 0.4271
Tc ×2 at 0.0009 0.5280 0.8616
Tc ×2 at 0.4353 0.9511 0.6405
Tc ×2 at 0.9963 0.8782 0.8733
O ×2 at 0.9334 0.6291 0.6031
O ×2 at 0.5693 0.6804 0.7325
O ×2 at 0.9769 0.1468 0.8504
O ×2 at 0.5559 0.2644 0.7952
O ×2 at 0.3877 0.6029 0.5202
O ×2 at 0.7161 0.5307 0.3782
O ×2 at 0.2691 0.6297 0.3413
O ×2 at 0.6983 0.7586 0.4668
O ×2 at 0.1059 0.5950 0.7821
O ×2 at 0.0815 0.3949 0.8302
O ×2 at 0.1478 0.5982 0.9756
O ×2 at 0.6730 0.5233 0.8566
O ×2 at 0.3459 0.8084 0.6232
O ×2 at 0.3439 0.0363 0.7445
O ×2 at 0.2853 0.9810 0.5458
O ×2 at 0.7622 0.9779 0.6468
O ×2 at 0.1395 0.8023 0.7733
O ×2 at 0.2135 0.9905 0.9424
O ×2 at 0.7152 0.9193 0.8320
O ×2 at 0.9318 0.7935 0.9377
O ×2 at 0.5405 0.1242 0.9146
O ×2 at 0.3384 0.3036 0.9478
O ×2 at 0.0945 0.1942 0.7007
Volume 460.0 Å³ per formula unit, formation energy -39.70 eV per formula unit